# Relaxed crystal structures (computed, ±0.03 eV per atom)

Ba2Co4Dy2O11
Space group Pmmm (No. 47), 19 atoms in the conventional cell
Cell: a = 3.809 Å, b = 7.467 Å, c = 7.840 Å
Ba ×2 at 0.0000 0.0000 0.7533; neighbours 12 O at 2.71–3.05 Å
Dy ×2 at 0.0000 0.5000 0.7302; neighbours 10 O at 2.43–2.62 Å
Co ×2 at 0.5000 0.2519 0.5000; neighbours 6 O at 1.85–2.12 Å
Co ×2 at 0.5000 0.2599 0.0000; neighbours 5 O at 1.86–1.95 Å
O ×2 at 0.0000 0.3165 0.0000; neighbours 2 Co at 1.95 Å, 2 Dy at 2.52 Å, 2 Ba at 3.05 Å
O ×2 at 0.0000 0.2743 0.5000; neighbours 2 Co at 1.91 Å, 2 Dy at 2.47 Å, 2 Ba at 2.85 Å
O ×1 at 0.5000 0.0000 0.0000; neighbours 2 Co at 1.94 Å, 4 Ba at 2.71 Å
O ×1 at 0.5000 0.5000 0.5000; neighbours 2 Co at 1.85 Å, 4 Dy at 2.62 Å
O ×1 at 0.5000 0.0000 0.5000; neighbours 2 Co at 1.88 Å, 4 Ba at 2.75 Å
O ×4 at 0.5000 0.3004 0.7661; neighbours 2 Co at 1.86–2.12 Å, 2 Dy at 2.43 Å, 2 Ba at 2.94 Å
Volume 223.0 Å³ per formula unit, formation energy -43.74 eV per formula unit

---

Ba4Sr2Co4Dy2O15
Space group Cc (No. 9), 108 atoms in the conventional cell
Cell: a = 11.524 Å, b = 19.799 Å, c = 6.733 Å, β = 90.42 °
Ba ×4 at 0.7635 0.5862 0.3230; neighbours 10 O at 2.69–3.22 Å
Ba ×4 at 0.2383 0.5871 0.3339; neighbours 10 O at 2.69–3.13 Å
Ba ×4 at 0.9993 0.8228 0.3290; neighbours 10 O at 2.69–3.25 Å
Ba ×4 at 0.9993 0.6650 0.0179; neighbours 12 O at 2.63–3.17 Å
Sr ×4 at 0.9994 0.0007 0.4884; neighbours 6 O at 2.43–2.57 Å
Sr ×4 at 0.2134 0.7364 0.6658; neighbours 8 O at 2.41–2.70 Å
Dy ×4 at 0.7888 0.7381 0.6692; neighbours 8 O at 2.30–2.51 Å
Dy ×4 at 0.0014 0.5231 0.6638; neighbours 8 O at 2.26–2.54 Å
Co ×4 at 0.7623 0.5872 0.8267; neighbours 4 O at 1.79–1.92 Å
Co ×4 at 0.2389 0.5894 0.8411; neighbours 4 O at 1.80–1.93 Å
Co ×4 at 0.0076 0.8241 0.8332; neighbours 4 O at 1.79–1.94 Å
Co ×4 at 1.0000 0.6649 0.4882; neighbours 6 O at 1.90–2.01 Å
O ×4 at 0.3582 0.4546 0.2299; neighbours 1 Co at 1.80 Å, 2 Sr at 2.47–2.54 Å, 3 Ba at 3.05–3.14 Å
O ×4 at 0.6417 0.4601 0.2304; neighbours 1 Co at 1.79 Å, 2 Sr at 2.43–2.53 Å, 3 Ba at 2.93–3.25 Å
O ×4 at 0.0012 0.0936 0.2225; neighbours 1 Co at 1.79 Å, 2 Sr at 2.44–2.57 Å, 3 Ba at 3.10–3.13 Å
O ×4 at 0.1201 0.7066 0.3280; neighbours 1 Co at 1.94 Å, 1 Dy at 2.48 Å, 1 Sr at 2.58 Å, 3 Ba at 2.63–2.73 Å
O ×4 at 0.8769 0.7065 0.3449; neighbours 1 Co at 1.90 Å, 1 Dy at 2.49 Å, 1 Sr at 2.50 Å, 3 Ba at 2.70–2.75 Å
O ×4 at 0.9996 0.5820 0.3346; neighbours 1 Co at 1.94 Å, 2 Dy at 2.38–2.50 Å, 3 Ba at 2.69–2.75 Å
O ×4 at 0.8793 0.6227 0.6542; neighbours 2 Co at 1.92–1.98 Å, 2 Dy at 2.42–2.51 Å, 2 Ba at 2.69–2.93 Å
O ×4 at 0.1181 0.6190 0.6620; neighbours 2 Co at 1.93–2.01 Å, 1 Dy at 2.33 Å, 1 Sr at 2.57 Å, 2 Ba at 2.69–2.91 Å
O ×4 at 0.9916 0.7457 0.6619; neighbours 2 Co at 1.94–1.98 Å, 1 Dy at 2.34 Å, 1 Sr at 2.56 Å, 2 Ba at 2.71–2.88 Å
O ×4 at 0.1306 0.4685 0.4695; neighbours 1 Co at 1.91 Å, 2 Dy at 2.26–2.54 Å, 3 Ba at 2.81–3.06 Å
O ×4 at 0.7313 0.3340 0.4477; neighbours 1 Co at 1.80 Å, 1 Sr at 2.44 Å, 1 Dy at 2.45 Å, 3 Ba at 2.79–3.12 Å
O ×4 at 0.1340 0.1957 0.4846; neighbours 1 Co at 1.81 Å, 1 Dy at 2.32 Å, 1 Sr at 2.70 Å, 3 Ba at 2.82–3.17 Å
O ×4 at 0.8707 0.4691 0.4617; neighbours 1 Co at 1.90 Å, 2 Dy at 2.29–2.52 Å, 3 Ba at 2.79–3.06 Å
O ×4 at 0.2695 0.3351 0.4847; neighbours 1 Co at 1.81 Å, 1 Dy at 2.30 Å, 1 Sr at 2.65 Å, 3 Ba at 2.84–3.12 Å
O ×4 at 0.8655 0.1994 0.4481; neighbours 1 Co at 1.88 Å, 1 Sr at 2.41 Å, 1 Dy at 2.41 Å, 3 Ba at 2.77–3.13 Å
Volume 384.0 Å³ per formula unit, formation energy -70.03 eV per formula unit

---

BaCoEr2O5
Space group Pnma (No. 62), 36 atoms in the conventional cell
Cell: a = 12.195 Å, b = 5.669 Å, c = 7.006 Å
Ba ×4 at 0.5997 0.7500 0.0787; neighbours 11 O at 2.70–3.25 Å
Er ×4 at 0.5744 0.2500 0.4008; neighbours 7 O at 2.27–2.34 Å
Er ×4 at 0.7084 0.7500 0.6213; neighbours 7 O at 2.28–2.35 Å
Co ×4 at 0.6522 0.2500 0.8073; neighbours 5 O at 1.99–2.10 Å
O ×4 at 0.1026 0.2500 0.4221; neighbours 1 Co at 1.99 Å, 2 Er at 2.29–2.32 Å, 3 Ba at 2.70–2.83 Å
O ×8 at 0.7752 1.0000 0.8629; neighbours 1 Co at 2.10 Å, 3 Er at 2.31–2.35 Å, 2 Ba at 2.88–2.98 Å
O ×8 at 0.5649 0.4974 0.6671; neighbours 1 Co at 2.02 Å, 3 Er at 2.27–2.34 Å, 2 Ba at 3.03–3.25 Å
Volume 121.1 Å³ per formula unit, formation energy -28.36 eV per formula unit

---

BaCoEr2O5
Space group Immm (No. 71), 18 atoms in the conventional cell
Cell: a = 3.724 Å, b = 5.719 Å, c = 11.388 Å
Ba ×2 at 0.5000 0.0000 0.5000; neighbours 10 O at 2.86–2.94 Å
Er ×4 at 0.5000 0.5000 0.2965; neighbours 7 O at 2.22–2.39 Å
Co ×2 at 0.5000 0.0000 0.0000; neighbours 6 O at 1.86–2.21 Å
O ×8 at 0.0000 0.7414 0.3487; neighbours 1 Co at 2.21 Å, 3 Er at 2.22–2.39 Å, 2 Ba at 2.94 Å
O ×2 at 0.5000 0.5000 0.5000; neighbours 2 Co at 1.86 Å, 2 Er at 2.32 Å, 2 Ba at 2.86 Å
Volume 121.3 Å³ per formula unit, formation energy -28.21 eV per formula unit

---

BaCo4EuO12
Space group C2 (No. 5), 36 atoms in the conventional cell
Cell: a = 7.562 Å, b = 7.672 Å, c = 7.446 Å, β = 90.15 °
Ba ×2 at 0.5000 0.9992 0.0000; neighbours 12 O at 2.67–2.90 Å
Eu ×2 at 0.5000 0.5098 0.5000; neighbours 12 O at 2.49–2.90 Å
Co ×4 at 0.7483 0.2503 0.7461; neighbours 6 O at 1.78–1.95 Å
Co ×4 at 0.2486 0.7520 0.2472; neighbours 6 O at 1.79–2.07 Å
O ×4 at 0.4941 0.7384 0.2567; neighbours 2 Co at 1.86–1.95 Å, 1 Eu at 2.52 Å, 1 Ba at 2.77 Å
O ×4 at 0.5076 0.2625 0.2796; neighbours 2 Co at 1.84–1.95 Å, 1 Eu at 2.51 Å, 1 Ba at 2.90 Å
O ×4 at 0.7579 0.0162 0.7353; neighbours 2 Co at 1.80–2.03 Å, 1 Eu at 2.54 Å, 1 Ba at 2.78 Å
O ×4 at 0.7601 0.9824 0.2657; neighbours 2 Co at 1.78–2.07 Å, 1 Eu at 2.52 Å, 1 Ba at 2.79 Å
O ×4 at 0.2692 0.7408 0.4912; neighbours 2 Co at 1.83–1.91 Å, 2 Eu at 2.49–2.90 Å
O ×4 at 0.7425 0.2523 0.0065; neighbours 2 Co at 1.79–1.94 Å, 2 Ba at 2.67–2.72 Å
Volume 216.0 Å³ per formula unit, formation energy -21.11 eV per formula unit

---

Ba2Co2F11
Space group P3_2 (No. 145), 45 atoms in the conventional cell
Cell: a = 7.392 Å, c = 13.671 Å
Ba ×3 at 0.5060 0.1918 0.6767; neighbours 12 F at 2.62–3.12 Å
Ba ×3 at 0.1849 0.4738 0.8226; neighbours 10 F at 2.44–3.23 Å
Co ×3 at 0.6366 0.9953 0.8836; neighbours 6 F at 1.83–2.01 Å
Co ×3 at 0.8345 0.7803 0.7234; neighbours 6 F at 1.75–2.13 Å
F ×3 at 0.6367 0.0887 0.0179; neighbours 2 Co at 1.96–2.13 Å, 2 Ba at 2.83–3.01 Å
F ×3 at 0.5316 0.7347 0.9376; neighbours 1 Co at 1.83 Å, 2 Ba at 2.73–2.80 Å
F ×3 at 0.1010 0.4740 0.4939; neighbours 1 Co at 1.87 Å, 2 Ba at 2.73–2.79 Å
F ×3 at 0.5226 0.2512 0.1777; neighbours 1 Co at 1.86 Å, 3 Ba at 2.79–2.97 Å
F ×3 at 0.9229 0.5749 0.1956; neighbours 3 Ba at 2.44–2.97 Å
F ×3 at 0.2368 0.2830 0.0853; neighbours 2 Co at 1.91–1.97 Å, 1 Ba at 3.05 Å
F ×3 at 0.1311 0.8829 0.9907; neighbours 2 Ba at 2.70–3.12 Å
F ×3 at 0.0292 0.4437 0.0115; neighbours 1 Co at 1.93 Å, 3 Ba at 2.74–3.14 Å
F ×3 at 0.9348 0.0983 0.9222; neighbours 2 Co at 1.90–2.01 Å, 1 Ba at 2.80 Å
F ×3 at 0.9676 0.0769 0.4058; neighbours 1 Co at 1.96 Å, 2 Ba at 2.69–3.23 Å
F ×3 at 0.8482 0.6966 0.8418; neighbours 1 Co at 1.75 Å, 1 Ba at 2.68 Å
Volume 215.7 Å³ per formula unit, formation energy -40.44 eV per formula unit

# Relaxed crystal structure (±0.03 eV/atom)

Ba2CoFeF9
Space group P2_1/c (No. 14), 52 atoms in the conventional cell
Cell: a = 5.660 Å, b = 17.622 Å, c = 9.260 Å, β = 126.29 °
Ba ×4 at 0.5515 0.9633 0.3075; neighbours 12 F at 2.59–3.46 Å
Ba ×4 at 0.2995 0.7174 0.0760; neighbours 10 F at 2.64–3.19 Å
Fe ×4 at 0.8586 0.6257 0.5902; neighbours 6 F at 1.88–2.01 Å
Co ×4 at 0.0509 0.9132 0.7765; neighbours 6 F at 1.93–2.10 Å
F ×4 at 0.6114 0.5867 0.1071; neighbours 1 Co at 2.01 Å, 3 Ba at 2.66–2.81 Å
F ×4 at 0.1188 0.8050 0.7975; neighbours 1 Co at 1.93 Å, 2 Ba at 2.64–2.81 Å
F ×4 at 0.7578 0.7097 0.4385; neighbours 1 Fe at 1.88 Å, 2 Ba at 2.78–2.84 Å
F ×4 at 0.9840 0.5319 0.7417; neighbours 1 Fe at 2.01 Å, 1 Co at 2.10 Å, 2 Ba at 2.85–2.89 Å
F ×4 at 0.0717 0.9175 0.5681; neighbours 1 Co at 2.00 Å, 3 Ba at 2.59–2.72 Å
F ×4 at 0.7053 0.8354 0.2107; neighbours 1 Fe at 1.90 Å, 3 Ba at 2.75–3.19 Å
F ×4 at 0.2450 0.6631 0.7674; neighbours 1 Fe at 1.91 Å, 3 Ba at 2.71–2.88 Å
F ×4 at 0.0431 0.9232 0.9899; neighbours 1 Fe at 1.96 Å, 1 Co at 2.01 Å, 2 Ba at 2.72–3.46 Å
F ×4 at 0.5008 0.5702 0.4253; neighbours 1 Fe at 1.93 Å, 1 Co at 2.08 Å, 2 Ba at 2.74–3.43 Å
Volume 186.1 Å³ per formula unit, formation energy −3.312 eV/atom